## Relaxed crystal structures (calculated, ±0.03 eV per atom)

### MgMn6Nb4O18
Space group P1 (No. 1), 29 atoms in the conventional cell
Cell: a = 5.144 Å, b = 5.243 Å, c = 14.649 Å, α = 88.90 °, β = 89.74 °, γ = 61.83 °
Mg ×1 at 0.3145 0.3705 0.3326; neighbours 6 O at 2.00–2.10 Å
Mn ×1 at 0.3610 0.3242 0.7098; neighbours 5 O at 1.82–2.61 Å
Mn ×1 at 0.3507 0.3105 0.9641; neighbours 6 O at 2.00–2.54 Å
Mn ×1 at 0.3012 0.3559 0.5143; neighbours 6 O at 2.03–2.26 Å
Mn ×1 at 0.6304 0.6895 0.5060; neighbours 6 O at 2.08–2.40 Å
Mn ×1 at 0.6899 0.6447 0.9981; neighbours 6 O at 2.08–2.33 Å
Mn ×1 at 0.3562 0.3029 0.1616; neighbours 6 O at 1.90–2.38 Å
Nb ×1 at 0.0187 0.9865 0.8563; neighbours 6 O at 1.86–2.15 Å
Nb ×1 at 0.0243 0.9698 0.1466; neighbours 6 O at 1.87–2.23 Å
Nb ×1 at 0.9898 0.9905 0.6496; neighbours 6 O at 1.89–2.16 Å
Nb ×1 at 0.9767 0.0243 0.3537; neighbours 6 O at 1.87–2.18 Å
O ×1 at 0.0698 0.2853 0.0844; neighbours 3 Mn at 1.90–2.33 Å, 1 Nb at 1.98 Å
O ×1 at 0.0083 0.6765 0.9184; neighbours 1 Nb at 1.87 Å, 2 Mn at 2.00–2.08 Å
O ×1 at 0.6712 0.2499 0.2429; neighbours 1 Mn at 1.92 Å, 1 Mg at 2.10 Å, 2 Nb at 2.17–2.23 Å
O ×1 at 0.2323 0.1007 0.2479; neighbours 1 Mn at 1.93 Å, 1 Mg at 2.09 Å, 2 Nb at 2.14–2.18 Å
O ×1 at 0.3364 0.6421 0.0908; neighbours 1 Nb at 1.91 Å, 3 Mn at 2.00–2.54 Å
O ×1 at 0.9690 0.6982 0.5811; neighbours 1 Nb at 1.89 Å, 2 Mn at 2.06–2.08 Å
O ×1 at 0.7034 0.0260 0.7535; neighbours 1 Mn at 1.82 Å, 2 Nb at 2.06–2.15 Å
O ×1 at 0.7248 0.2985 0.9190; neighbours 1 Nb at 1.87 Å, 2 Mn at 2.00–2.11 Å
O ×1 at 0.2849 0.6972 0.4155; neighbours 1 Nb at 1.91 Å, 1 Mg at 2.06 Å, 2 Mn at 2.21–2.25 Å
O ×1 at 0.2911 0.0204 0.5823; neighbours 1 Nb at 1.90 Å, 3 Mn at 2.03–2.61 Å
O ×1 at 0.0722 0.2400 0.7500; neighbours 1 Mn at 1.83 Å, 2 Nb at 2.13–2.16 Å
O ×1 at 0.6259 0.3351 0.6042; neighbours 1 Nb at 2.00 Å, 3 Mn at 2.07–2.34 Å
O ×1 at 0.0655 0.7117 0.2521; neighbours 2 Nb at 1.98–2.12 Å, 1 Mg at 2.00 Å, 1 Mn at 2.38 Å
O ×1 at 0.3499 0.9554 0.9173; neighbours 1 Nb at 1.86 Å, 2 Mn at 2.00–2.09 Å
O ×1 at 0.6971 0.9973 0.0831; neighbours 1 Nb at 1.87 Å, 3 Mn at 2.09–2.46 Å
O ×1 at 0.6405 0.0588 0.4147; neighbours 1 Nb at 1.87 Å, 1 Mg at 2.07 Å, 2 Mn at 2.26–2.35 Å
O ×1 at 0.0009 0.3328 0.4112; neighbours 1 Nb at 1.89 Å, 1 Mg at 2.06 Å, 2 Mn at 2.21–2.40 Å
O ×1 at 0.2350 0.7089 0.7447; neighbours 1 Mn at 1.88 Å, 2 Nb at 1.97–2.14 Å
Volume 348.1 Å³ per formula unit, formation energy -70.79 eV per formula unit

### MgMnNbO4
Space group Imm2 (No. 44), 14 atoms in the conventional cell
Cell: a = 4.171 Å, b = 4.322 Å, c = 8.992 Å
Mg ×2 at 0.5000 0.0000 0.0551; neighbours 5 O at 2.03–2.18 Å
Mn ×2 at 0.5000 0.5000 0.2673; neighbours 6 O at 2.10–2.22 Å
Nb ×2 at 0.0000 0.5000 0.0038; neighbours 6 O at 1.90–2.16 Å
O ×2 at 0.5000 0.5000 0.0206; neighbours 2 Nb at 2.09 Å, 2 Mg at 2.18 Å, 1 Mn at 2.22 Å
O ×2 at 0.0000 0.5000 0.2151; neighbours 1 Nb at 1.90 Å, 2 Mn at 2.14 Å
O ×2 at 0.0000 0.0000 0.0011; neighbours 1 Mn at 2.10 Å, 2 Mg at 2.14 Å, 2 Nb at 2.16 Å
O ×2 at 0.5000 0.0000 0.2806; neighbours 1 Nb at 2.01 Å, 1 Mg at 2.03 Å, 2 Mn at 2.16 Å
Volume 81.1 Å³ per formula unit, formation energy -16.85 eV per formula unit

### Mg6MnNbO8
Space group Amm2 (No. 38), 32 atoms in the conventional cell
Cell: a = 8.581 Å, b = 6.083 Å, c = 5.994 Å
Mg ×2 at 0.5000 0.0000 0.0015; neighbours 6 O at 2.07–2.14 Å
Mg ×2 at 0.5000 0.0000 0.4983; neighbours 6 O at 2.05–2.14 Å
Mg ×8 at 0.2567 0.7539 0.7501; neighbours 6 O at 2.09–2.21 Å
Mn ×2 at 0.0000 0.0000 0.0332; neighbours 6 O at 2.10–2.23 Å, 1 Nb at 2.65 Å
Nb ×2 at 0.0000 0.0000 0.4758; neighbours 6 O at 2.13–2.24 Å, 1 Mn at 2.65 Å
O ×4 at 0.2593 0.0000 0.0015; neighbours 5 Mg at 2.07–2.15 Å, 1 Mn at 2.23 Å
O ×4 at 0.2606 0.0000 0.4984; neighbours 5 Mg at 2.05–2.15 Å, 1 Nb at 2.24 Å
O ×4 at 0.0000 0.7734 0.7463; neighbours 2 Mn at 2.10–2.20 Å, 2 Nb at 2.13–2.16 Å, 2 Mg at 2.21 Å
O ×4 at 0.5000 0.7514 0.7499; neighbours 6 Mg at 2.09–2.14 Å
Volume 156.5 Å³ per formula unit, formation energy -42.85 eV per formula unit

### MgMn6Nb4O18
Space group P1 (No. 1), 29 atoms in the conventional cell
Cell: a = 5.140 Å, b = 5.225 Å, c = 14.682 Å, α = 91.33 °, β = 92.93 °, γ = 116.72 °
Mg ×1 at 0.7181 0.3836 0.4649; neighbours 5 O at 1.94–2.21 Å
Mn ×1 at 0.6317 0.3372 0.2168; neighbours 4 O at 1.82–2.11 Å
Mn ×1 at 0.6683 0.3236 0.0151; neighbours 6 O at 2.01–2.33 Å, 1 Mn at 2.74 Å
Mn ×1 at 0.6428 0.3459 0.6550; neighbours 6 O at 2.07–2.23 Å, 1 Mn at 2.56 Å
Mn ×1 at 0.3775 0.7177 0.4779; neighbours 5 O at 2.04–2.25 Å
Mn ×1 at 0.3354 0.6564 0.9981; neighbours 6 O at 2.07–2.40 Å
Mn ×1 at 0.6436 0.3039 0.8282; neighbours 6 O at 1.89–2.31 Å, 2 Mn at 2.56–2.74 Å
Nb ×1 at 0.0094 0.9846 0.1423; neighbours 6 O at 1.88–2.17 Å
Nb ×1 at 0.9735 0.9615 0.8478; neighbours 6 O at 1.89–2.20 Å
Nb ×1 at 0.0164 0.0259 0.3505; neighbours 6 O at 1.86–2.16 Å
Nb ×1 at 0.9947 0.9987 0.6377; neighbours 6 O at 1.83–2.29 Å
O ×1 at 0.9481 0.2926 0.9086; neighbours 3 Mn at 1.94–2.35 Å, 1 Nb at 1.99 Å
O ×1 at 0.0191 0.6795 0.0749; neighbours 1 Nb at 1.88 Å, 2 Mn at 2.06 Å
O ×1 at 0.2961 0.2283 0.7534; neighbours 2 Mn at 1.92–2.23 Å, 2 Nb at 2.17–2.20 Å
O ×1 at 0.7375 0.0716 0.7494; neighbours 2 Mn at 1.89–2.21 Å, 2 Nb at 2.09–2.29 Å
O ×1 at 0.6698 0.6386 0.9047; neighbours 1 Nb at 1.95 Å, 3 Mn at 2.01–2.33 Å
O ×1 at 0.0176 0.7098 0.4092; neighbours 1 Nb at 1.88 Å, 1 Mg at 1.94 Å, 1 Mn at 2.04 Å
O ×1 at 0.3079 0.0284 0.2489; neighbours 1 Mn at 1.82 Å, 2 Nb at 2.07–2.16 Å
O ×1 at 0.3574 0.3169 0.1018; neighbours 1 Nb at 1.98 Å, 3 Mn at 2.08–2.40 Å
O ×1 at 0.6905 0.6744 0.5704; neighbours 1 Nb at 1.92 Å, 2 Mn at 2.07–2.15 Å, 1 Mg at 2.20 Å
O ×1 at 0.7062 0.0325 0.4094; neighbours 1 Nb at 1.86 Å, 1 Mg at 1.96 Å, 1 Mn at 2.08 Å
O ×1 at 0.9391 0.2513 0.2436; neighbours 1 Mn at 1.85 Å, 2 Nb at 2.11–2.17 Å
O ×1 at 0.3346 0.3347 0.4129; neighbours 1 Nb at 1.88 Å, 1 Mg at 1.98 Å, 1 Mn at 2.11 Å
O ×1 at 0.9161 0.6926 0.7449; neighbours 2 Nb at 1.96–2.19 Å, 2 Mn at 2.10–2.31 Å
O ×1 at 0.6929 0.9874 0.0721; neighbours 1 Nb at 1.89 Å, 2 Mn at 2.01–2.10 Å
O ×1 at 0.3156 0.0080 0.9154; neighbours 1 Nb at 1.89 Å, 3 Mn at 2.20–2.26 Å
O ×1 at 0.3058 0.0010 0.5812; neighbours 1 Nb at 1.83 Å, 2 Mn at 2.08–2.25 Å
O ×1 at 0.9490 0.2902 0.5803; neighbours 1 Nb at 1.86 Å, 1 Mn at 2.08 Å, 1 Mg at 2.21 Å
O ×1 at 0.7812 0.7272 0.2378; neighbours 1 Mn at 1.84 Å, 2 Nb at 2.00–2.15 Å
Volume 351.2 Å³ per formula unit, formation energy -70.44 eV per formula unit

### MgMn6Nb4O18
Space group P1 (No. 1), 29 atoms in the conventional cell
Cell: a = 5.203 Å, b = 5.343 Å, c = 14.649 Å, α = 97.93 °, β = 90.18 °, γ = 119.01 °
Mg ×1 at 0.1773 0.3575 0.5406; neighbours 6 O at 2.03–2.30 Å
Mn ×1 at 0.5964 0.1468 0.6929; neighbours 5 O at 1.85–2.09 Å
Mn ×1 at 0.6973 0.3362 0.9751; neighbours 6 O at 2.04–2.41 Å
Mn ×1 at 0.8424 0.6487 0.4422; neighbours 4 O at 1.97–2.35 Å
Mn ×1 at 0.5030 0.9980 0.4890; neighbours 6 O at 2.04–2.38 Å
Mn ×1 at 0.3725 0.6855 0.0052; neighbours 6 O at 2.10–2.28 Å
Mn ×1 at 0.7456 0.4781 0.1820; neighbours 6 O at 1.86–2.36 Å
Nb ×1 at 0.0010 0.9449 0.8641; neighbours 6 O at 1.85–2.24 Å
Nb ×1 at 0.0722 0.0949 0.1414; neighbours 6 O at 1.85–2.24 Å, 1 Nb at 2.89 Å
Nb ×1 at 0.8844 0.7626 0.6622; neighbours 6 O at 1.89–2.07 Å
Nb ×1 at 0.1373 0.2635 0.3402; neighbours 6 O at 1.93–2.03 Å, 1 Nb at 2.89 Å
O ×1 at 0.7536 0.0914 0.0841; neighbours 1 Nb at 1.85 Å, 3 Mn at 2.26–2.36 Å
O ×1 at 0.3206 0.9597 0.9256; neighbours 1 Nb at 1.85 Å, 2 Mn at 2.04–2.11 Å
O ×1 at 0.8892 0.8995 0.2510; neighbours 2 Nb at 2.00–2.02 Å, 1 Mn at 2.09 Å
O ×1 at 0.0398 0.4295 0.2432; neighbours 1 Mn at 1.91 Å, 2 Nb at 1.96–2.24 Å
O ×1 at 0.4181 0.3905 0.0915; neighbours 1 Nb at 1.96 Å, 3 Mn at 1.98–2.32 Å
O ×1 at 0.1469 0.7272 0.5738; neighbours 1 Nb at 1.94 Å, 1 Mg at 2.05 Å, 2 Mn at 2.23–2.35 Å
O ×1 at 0.8833 0.5565 0.7571; neighbours 2 Nb at 1.89–2.24 Å, 1 Mn at 2.04 Å
O ×1 at 0.7033 0.6782 0.9255; neighbours 1 Nb at 1.86 Å, 2 Mn at 2.04–2.10 Å
O ×1 at 0.4376 0.5947 0.4261; neighbours 1 Nb at 1.96 Å, 2 Mn at 1.99–2.08 Å, 1 Mg at 2.28 Å
O ×1 at 0.8225 0.0484 0.5953; neighbours 2 Mn at 2.03–2.17 Å, 1 Mg at 2.05 Å, 1 Nb at 2.07 Å
O ×1 at 0.6825 0.9146 0.7547; neighbours 1 Mn at 1.85 Å, 2 Nb at 2.03–2.23 Å
O ×1 at 0.5457 0.3874 0.6007; neighbours 1 Nb at 2.00 Å, 1 Mg at 2.03 Å, 2 Mn at 2.09–2.38 Å
O ×1 at 0.4342 0.2641 0.2503; neighbours 1 Mn at 1.86 Å, 2 Nb at 2.03–2.20 Å
O ×1 at 0.0396 0.2942 0.9221; neighbours 1 Nb at 1.86 Å, 2 Mn at 2.04–2.15 Å
O ×1 at 0.0285 0.7231 0.0938; neighbours 1 Nb at 1.91 Å, 3 Mn at 2.04–2.41 Å
O ×1 at 0.1708 0.0346 0.4293; neighbours 1 Nb at 1.97 Å, 2 Mn at 1.97–2.04 Å, 1 Mg at 2.19 Å
O ×1 at 0.8480 0.2780 0.4200; neighbours 1 Nb at 1.93 Å, 2 Mn at 1.98–2.08 Å, 1 Mg at 2.30 Å
O ×1 at 0.2384 0.0769 0.7445; neighbours 1 Mn at 1.90 Å, 2 Nb at 2.02–2.15 Å
Volume 351.6 Å³ per formula unit, formation energy -71.05 eV per formula unit

### MgMnNbO4
Space group Imm2 (No. 44), 14 atoms in the conventional cell
Cell: a = 3.895 Å, b = 4.180 Å, c = 9.786 Å
Mg ×2 at 0.0000 0.0000 0.2267; neighbours 6 O at 2.01–2.36 Å
Mn ×2 at 0.5000 0.5000 0.3021; neighbours 5 O at 2.09–2.15 Å, 2 Nb at 2.85 Å
Nb ×2 at 0.5000 0.0000 0.4995; neighbours 6 O at 1.97–2.17 Å, 2 Mn at 2.85 Å
O ×2 at 0.0000 0.0000 0.0154; neighbours 1 Mg at 2.07 Å, 1 Mn at 2.09 Å, 2 Nb at 2.10 Å
O ×2 at 0.5000 0.0000 0.2782; neighbours 2 Mg at 2.01 Å, 2 Mn at 2.10 Å, 1 Nb at 2.17 Å
O ×2 at 0.0000 0.0000 0.4680; neighbours 2 Nb at 1.97 Å, 1 Mg at 2.36 Å
O ×2 at 0.0000 0.5000 0.2100; neighbours 1 Nb at 2.06 Å, 2 Mg at 2.10 Å, 2 Mn at 2.15 Å
Volume 79.7 Å³ per formula unit, formation energy -17.84 eV per formula unit

### Mg2MnNb2O8
Space group C2/c (No. 15), 52 atoms in the conventional cell
Cell: a = 19.140 Å, b = 5.945 Å, c = 5.144 Å, β = 90.07 °
Mg ×8 at 0.2712 0.1418 0.2533; neighbours 6 O at 1.98–2.40 Å
Mn ×4 at 0.5000 0.1632 0.2500; neighbours 6 O at 2.14–2.23 Å
Nb ×8 at 0.1180 0.1675 0.2439; neighbours 6 O at 1.81–2.36 Å
O ×8 at 0.0725 0.1071 0.5737; neighbours 2 Nb at 1.94–2.05 Å, 1 Mn at 2.15 Å
O ×8 at 0.0611 0.3741 0.0959; neighbours 1 Nb at 1.81 Å, 2 Mn at 2.14–2.23 Å
O ×8 at 0.1877 0.1036 0.9547; neighbours 3 Mg at 2.01–2.40 Å, 2 Nb at 2.03–2.36 Å
O ×8 at 0.1919 0.6451 0.8832; neighbours 1 Nb at 1.94 Å, 3 Mg at 1.98–2.09 Å
Volume 146.3 Å³ per formula unit, formation energy -37.31 eV per formula unit

### MgMn4Ta4Nb4O24
Space group P2 (No. 3), 37 atoms in the conventional cell
Cell: a = 5.098 Å, b = 5.853 Å, c = 14.445 Å, β = 90.28 °
Mg ×1 at 0.0000 0.5711 0.5000; neighbours 6 O at 2.01–2.05 Å
Ta ×2 at 0.4914 0.3193 0.6588; neighbours 6 O at 1.83–2.29 Å
Ta ×2 at 0.9846 0.1852 0.8435; neighbours 6 O at 1.81–2.29 Å
Mn ×1 at 0.5000 0.8260 0.5000; neighbours 6 O at 2.14–2.24 Å
Mn ×1 at 0.0000 0.6889 0.0000; neighbours 6 O at 2.14–2.20 Å
Mn ×1 at 0.0000 0.1047 0.5000; neighbours 6 O at 2.12–2.29 Å
Mn ×1 at 0.5000 0.3468 0.0000; neighbours 6 O at 2.13–2.22 Å
Nb ×2 at 0.0082 0.6705 0.3143; neighbours 6 O at 1.85–2.38 Å
Nb ×2 at 0.5165 0.8413 0.1594; neighbours 6 O at 1.79–2.30 Å
O ×2 at 0.8467 0.8985 0.2459; neighbours 2 Nb at 1.85–2.12 Å, 1 Ta at 2.29 Å
O ×2 at 0.3382 0.6157 0.2573; neighbours 2 Nb at 1.90–2.14 Å, 1 Ta at 2.29 Å
O ×2 at 0.6607 0.1337 0.7544; neighbours 2 Ta at 1.95–2.11 Å, 1 Nb at 2.30 Å
O ×2 at 0.1589 0.3812 0.7427; neighbours 2 Ta at 2.06–2.12 Å, 1 Nb at 2.07 Å
O ×2 at 0.1456 0.8268 0.4197; neighbours 1 Nb at 1.91 Å, 1 Mg at 2.04 Å, 2 Mn at 2.13 Å
O ×2 at 0.6561 0.6374 0.0817; neighbours 1 Nb at 1.79 Å, 2 Mn at 2.14–2.22 Å
O ×2 at 0.3460 0.1050 0.5825; neighbours 1 Ta at 1.83 Å, 2 Mn at 2.12–2.17 Å
O ×2 at 0.8454 0.4034 0.9172; neighbours 1 Ta at 1.81 Å, 2 Mn at 2.16–2.20 Å
O ×2 at 0.7036 0.5864 0.4035; neighbours 1 Mg at 2.05 Å, 1 Ta at 2.06 Å, 1 Nb at 2.08 Å, 1 Mn at 2.24 Å
O ×2 at 0.1729 0.9202 0.0977; neighbours 1 Ta at 1.94 Å, 1 Nb at 2.02 Å, 1 Mn at 2.14 Å
O ×2 at 0.8091 0.3760 0.5921; neighbours 1 Ta at 1.92 Å, 1 Mg at 2.01 Å, 1 Mn at 2.29 Å, 1 Nb at 2.38 Å
O ×2 at 0.3139 0.1277 0.9022; neighbours 1 Ta at 1.91 Å, 1 Nb at 2.09 Å, 1 Mn at 2.13 Å
Volume 431.0 Å³ per formula unit, formation energy -102.09 eV per formula unit